Relaxed crystal structures (computed, ±0.05 eV/atom)

KSrMg14
Space group Amm2 (No. 38), 32 atoms in the conventional cell
Cell: a = 10.746 Å, b = 6.564 Å, c = 11.832 Å
K ×2 at 0.5000 0.5000 0.6642
Sr ×2 at 0.5000 0.0000 0.6609
Mg ×2 at 0.0000 0.5000 0.6736
Mg ×2 at 0.0000 0.0000 0.6737
Mg ×4 at 0.5000 0.7456 0.4146
Mg ×4 at 0.0000 0.7492 0.4156
Mg ×8 at 0.2265 0.7508 0.5787
Mg ×4 at 0.2438 0.0000 0.3394
Mg ×4 at 0.2442 0.5000 0.3365
Volume 417.3 Å³ per formula unit, formation energy 0.122 eV/atom

---

KMg6Ti
Space group P-6m2 (No. 187), 8 atoms in the conventional cell
Cell: a = 6.584 Å, c = 5.170 Å
K ×1 at 0.3333 0.6667 0.5000
Mg ×3 at 0.5090 0.0180 0.0000
Mg ×3 at 0.8418 0.6836 0.5000
Ti ×1 at 0.0000 0.0000 0.0000
Volume 194.1 Å³ per formula unit, formation energy 0.254 eV/atom
Same arrangement of atoms: CaMg6Nb, LiMg6Zr, Mg6FeNi, NaMg6Mo